Relaxed crystal structures (calculated, ±0.05 eV/atom)

KBa6Zn4Ga7O21
Space group P1 (No. 1), 78 atoms in the conventional cell
Cell: a = 10.733 Å, b = 10.743 Å, c = 11.829 Å, α = 90.00 °, β = 90.27 °, γ = 119.84 °
K: neighbours 8 to 9 O at 2.81–3.51 Å
Ba: neighbours 6 to 7 O at 2.53–3.62 Å
Zn: neighbours 4 O at 1.93–2.06 Å
Ga: neighbours 4 O at 1.82–1.91 Å
O: neighbours 0 to 3 Ga at 1.82–1.91 Å, 0 to 3 Ba at 2.53–3.62 Å, 0 to 2 Zn at 1.93–2.06 Å, 0 to 1 K at 2.81–3.51 Å
Volume 591.5 Å³ per formula unit, formation energy -2.482 eV/atom

HoRh3B
Space group Pm-3m (No. 221), 5 atoms in the conventional cell
Cell: a = 4.150 Å
Ho ×1 at 0.5000 0.5000 0.5000; neighbours 12 Rh at 2.93 Å, 6 Ho at 4.15 Å
B ×1 at 0.0000 0.0000 0.0000; neighbours 6 Rh at 2.07 Å
Rh ×3 at 0.5000 0.0000 0.0000; neighbours 2 B at 2.07 Å, 4 Ho at 2.93 Å, 8 Rh at 2.93 Å
Volume 71.5 Å³ per formula unit, formation energy -0.788 eV/atom

Mg149Al
Space group P-6m2 (No. 187), 150 atoms in the conventional cell
Cell: a = 15.875 Å, c = 15.553 Å
Mg ×6 at 0.1978 0.0009 0.0000; neighbours 11 Mg at 3.11–3.21 Å, 1 Al at 3.13 Å
Mg ×3 at 0.8003 0.1997 0.0000; neighbours 12 Mg at 3.17 Å
Mg ×3 at 0.6000 0.2000 0.0000; neighbours 12 Mg at 3.17 Å
Mg ×3 at 0.1993 0.3986 0.0000; neighbours 12 Mg at 3.16–3.19 Å
Mg ×6 at 0.9999 0.3997 0.0000; neighbours 12 Mg at 3.17–3.21 Å
Mg ×3 at 0.4001 0.5999 0.0000; neighbours 12 Mg at 3.17–3.19 Å
Mg ×6 at 0.0657 0.1314 0.1644; neighbours 11 Mg at 3.13–3.20 Å, 1 Al at 3.13 Å
Mg ×12 at 0.2660 0.3323 0.1661; neighbours 12 Mg at 3.16–3.19 Å
Mg ×2 at 0.6667 0.3333 0.1665; neighbours 12 Mg at 3.17 Å
Mg ×6 at 0.4667 0.5333 0.1664; neighbours 12 Mg at 3.17–3.19 Å
Mg ×12 at 0.4667 0.1333 0.1665; neighbours 12 Mg at 3.17 Å
Mg ×6 at 0.2665 0.5329 0.1663; neighbours 12 Mg at 3.17 Å
Mg ×6 at 0.8664 0.1336 0.1669; neighbours 12 Mg at 3.16–3.18 Å
Mg ×2 at 0.0000 0.0000 0.3325; neighbours 12 Mg at 3.17 Å
Mg ×12 at 0.1996 0.9999 0.3330; neighbours 12 Mg at 3.17–3.20 Å
Mg ×6 at 0.1999 0.3997 0.3330; neighbours 12 Mg at 3.17 Å
Mg ×12 at 0.6001 0.9999 0.3331; neighbours 12 Mg at 3.17 Å
Mg ×6 at 0.6000 0.1999 0.3333; neighbours 12 Mg at 3.17 Å
Mg ×6 at 0.3999 0.1999 0.3333; neighbours 12 Mg at 3.17 Å
Mg ×6 at 0.4000 0.6000 0.3331; neighbours 12 Mg at 3.17 Å
Mg ×3 at 0.0666 0.1332 0.5000; neighbours 12 Mg at 3.17 Å
Mg ×3 at 0.2666 0.1333 0.5000; neighbours 12 Mg at 3.17 Å
Mg ×6 at 0.4666 0.1332 0.5000; neighbours 12 Mg at 3.17 Å
Mg ×6 at 0.2666 0.3332 0.5000; neighbours 12 Mg at 3.17 Å
Mg ×1 at 0.6667 0.3333 0.5000; neighbours 12 Mg at 3.18 Å
Mg ×3 at 0.2666 0.5332 0.5000; neighbours 12 Mg at 3.17 Å
Mg ×3 at 0.0667 0.5333 0.5000; neighbours 12 Mg at 3.17 Å
Al ×1 at 0.0000 0.0000 0.0000; neighbours 12 Mg at 3.13 Å
Volume 3394.4 Å³ per formula unit, formation energy 0.001 eV/atom

Li2Mn3F8
Space group Cmce (No. 64), 52 atoms in the conventional cell
Cell: a = 6.413 Å, b = 11.676 Å, c = 8.463 Å
Li ×8 at 0.5000 0.1055 0.6076; neighbours 4 F at 1.84–1.96 Å
Mn ×8 at 0.2500 0.3406 0.7500; neighbours 6 F at 2.05–2.23 Å
Mn ×4 at 0.5000 0.0000 0.0000; neighbours 6 F at 2.11 Å
F ×16 at 0.2488 0.3830 0.5106; neighbours 1 Li at 1.89 Å, 2 Mn at 2.09–2.11 Å
F ×8 at 0.0000 0.4738 0.7517; neighbours 1 Li at 1.96 Å, 3 Mn at 2.12–2.23 Å
F ×8 at 0.5000 0.2682 0.2372; neighbours 1 Li at 1.84 Å, 2 Mn at 2.05 Å
Volume 158.4 Å³ per formula unit, formation energy -3.004 eV/atom

CoNi2P2O8
Space group P2_1 (No. 4), 26 atoms in the conventional cell
Cell: a = 5.844 Å, b = 4.684 Å, c = 10.130 Å, β = 91.10 °
Co ×2 at 0.2397 0.4823 0.5254; neighbours 6 O at 2.00–2.25 Å
Ni ×2 at 0.5015 0.4997 0.2474; neighbours 6 O at 2.06 Å
Ni ×2 at 0.7579 0.5132 0.9756; neighbours 6 O at 2.00–2.18 Å
P ×2 at 0.2558 0.9229 0.3427; neighbours 4 O at 1.52–1.58 Å
P ×2 at 0.7490 0.0776 0.1528; neighbours 4 O at 1.52–1.59 Å
O ×2 at 0.4696 0.7663 0.4082; neighbours 1 P at 1.58 Å, 1 Ni at 2.06 Å, 2 Co at 2.08–2.25 Å
O ×2 at 0.5344 0.2337 0.0864; neighbours 1 P at 1.59 Å, 3 Ni at 2.06–2.18 Å
O ×2 at 0.2550 0.6928 0.7054; neighbours 1 P at 1.53 Å, 1 Ni at 2.07 Å, 1 Co at 2.07 Å
O ×2 at 0.7439 0.3064 0.7989; neighbours 1 P at 1.54 Å, 2 Ni at 2.04–2.08 Å
O ×2 at 0.0587 0.8065 0.4242; neighbours 1 P at 1.53 Å, 2 Co at 2.00–2.11 Å
O ×2 at 0.9477 0.1987 0.0744; neighbours 1 P at 1.53 Å, 2 Ni at 2.00–2.09 Å
O ×2 at 0.2734 0.2463 0.3490; neighbours 1 P at 1.52 Å, 1 Ni at 2.07 Å, 1 Co at 2.11 Å
O ×2 at 0.7318 0.7536 0.1468; neighbours 1 P at 1.52 Å, 2 Ni at 2.08 Å
Volume 138.6 Å³ per formula unit, formation energy -2.045 eV/atom

Li4Fe5Sb3O16
Space group Cm (No. 8), 56 atoms in the conventional cell
Cell: a = 10.487 Å, b = 6.002 Å, c = 9.605 Å, β = 90.79 °
Li ×2 at 0.3362 0.0000 0.1175; neighbours 4 O at 1.95–2.11 Å
Li ×2 at 0.0142 0.0000 0.0098; neighbours 4 O at 1.77–2.11 Å
Li ×2 at 0.0084 0.0000 0.4978; neighbours 4 O at 1.75–1.96 Å
Li ×2 at 0.1755 0.5000 0.6022; neighbours 4 O at 1.95–2.07 Å
Fe ×2 at 0.3224 0.0000 0.4959; neighbours 6 O at 1.88–2.35 Å
Fe ×2 at 0.1681 0.0000 0.7824; neighbours 6 O at 2.09–2.12 Å
Fe ×2 at 0.1520 0.5000 0.0163; neighbours 6 O at 2.05–2.32 Å
Fe ×4 at 0.0829 0.2576 0.2848; neighbours 6 O at 1.96–2.11 Å
Sb ×4 at 0.4158 0.7532 0.7833; neighbours 6 O at 1.94–2.02 Å
Sb ×2 at 0.3284 0.5000 0.2868; neighbours 6 O at 1.97–2.02 Å
O ×4 at 0.4149 0.7389 0.4025; neighbours 1 Li at 1.96 Å, 1 Sb at 2.02 Å, 2 Fe at 2.06–2.11 Å
O ×2 at 0.4869 0.0000 0.6639; neighbours 2 Sb at 2.02 Å, 1 Li at 2.07 Å, 1 Fe at 2.35 Å
O ×2 at 0.3424 0.0000 0.8977; neighbours 2 Sb at 2.00 Å, 1 Li at 2.11 Å, 1 Fe at 2.12 Å
O ×2 at 0.4916 0.5000 0.6793; neighbours 1 Li at 1.75 Å, 2 Sb at 1.99 Å, 1 Fe at 2.09 Å
O ×2 at 0.4943 0.5000 0.1920; neighbours 1 Li at 1.77 Å, 1 Sb at 1.97 Å, 2 Fe at 2.01 Å
O ×4 at 0.2685 0.7734 0.6590; neighbours 1 Sb at 1.94 Å, 1 Li at 1.98 Å, 2 Fe at 2.10–2.16 Å
O ×2 at 0.3416 0.5000 0.8947; neighbours 2 Sb at 2.02 Å, 1 Li at 2.11 Å, 1 Fe at 2.32 Å
O ×2 at 0.1635 0.0000 0.4024; neighbours 1 Li at 1.88 Å, 3 Fe at 1.88–2.09 Å
O ×4 at 0.2431 0.2764 0.1663; neighbours 1 Sb at 1.98 Å, 1 Li at 1.98 Å, 2 Fe at 2.04–2.18 Å
O ×2 at 0.1708 0.5000 0.3996; neighbours 1 Li at 1.95 Å, 1 Sb at 1.99 Å, 2 Fe at 2.04 Å
O ×4 at 0.0709 0.2420 0.8964; neighbours 1 Li at 1.92 Å, 1 Sb at 1.94 Å, 2 Fe at 2.09 Å
O ×2 at 0.0168 0.5000 0.1685; neighbours 1 Li at 1.95 Å, 3 Fe at 1.96–2.05 Å
Volume 302.2 Å³ per formula unit, formation energy -1.798 eV/atom

CaSnO6
Space group P1 (No. 1), 32 atoms in the conventional cell
Cell: a = 7.087 Å, b = 7.549 Å, c = 9.309 Å, α = 75.04 °, β = 83.65 °, γ = 85.13 °
Ca ×1 at 0.6971 0.8576 0.7680; neighbours 8 O at 2.31–2.48 Å
Ca ×1 at 0.3613 0.6822 0.3406; neighbours 6 O at 2.28–2.53 Å
Ca ×1 at 0.6768 0.2365 0.3174; neighbours 7 O at 2.27–3.07 Å
Ca ×1 at 0.1592 0.1127 0.8315; neighbours 8 O at 2.15–2.67 Å
Sn ×1 at 0.2404 0.3116 0.1688; neighbours 6 O at 1.91–2.88 Å
Sn ×1 at 0.6745 0.3794 0.8794; neighbours 5 O at 1.88–2.11 Å
Sn ×1 at 0.2863 0.6741 0.7900; neighbours 7 O at 2.00–2.89 Å
Sn ×1 at 0.9191 0.6144 0.0890; neighbours 9 O at 1.95–2.90 Å
O ×1 at 0.3979 0.4061 0.2811; neighbours 1 Sn at 1.91 Å, 2 Ca at 2.27 Å
O ×1 at 0.4026 0.2879 0.8763; neighbours 1 O at 1.48 Å, 3 Sn at 2.11–2.89 Å, 1 Ca at 2.39 Å
O ×1 at 0.3878 0.8683 0.8799; neighbours 1 O at 1.57 Å, 1 Sn at 2.08 Å, 2 Ca at 2.32 Å
O ×1 at 0.7007 0.6543 0.2561; neighbours 1 O at 1.46 Å, 1 Sn at 2.13 Å, 2 Ca at 2.46–3.07 Å
O ×1 at 0.1245 0.2309 0.5398; neighbours 1 O at 1.20 Å, 1 Ca at 2.66 Å
O ×1 at 0.7686 0.0001 0.5140; neighbours 1 O at 1.35 Å, 2 Ca at 2.31–2.35 Å
O ×1 at 0.4404 0.9861 0.3540; neighbours 1 O at 1.33 Å, 2 Ca at 2.44–2.56 Å
O ×1 at 0.8004 0.6873 0.3750; neighbours 2 O at 1.40–1.46 Å, 1 Sn at 2.88 Å
O ×1 at 0.2566 0.6024 0.5994; neighbours 1 Sn at 2.02 Å, 1 Ca at 2.38 Å
O ×1 at 0.0353 0.3749 0.4992; neighbours 1 O at 1.20 Å
O ×1 at 0.5517 0.5917 0.7302; neighbours 2 Sn at 2.00–2.03 Å, 1 Ca at 2.45 Å
O ×1 at 0.7159 0.5809 0.9751; neighbours 2 Sn at 1.95–2.01 Å, 1 Ca at 2.46 Å
O ×1 at 0.9641 0.3476 0.2117; neighbours 2 Sn at 1.96–2.06 Å, 1 Ca at 2.29 Å
O ×1 at 0.9114 0.2990 0.8000; neighbours 1 Sn at 1.88 Å, 1 Ca at 2.15 Å
O ×1 at 0.0213 0.8172 0.7838; neighbours 1 O at 1.50 Å, 2 Sn at 2.08–2.90 Å, 2 Ca at 2.31–2.67 Å
O ×1 at 0.0746 0.7239 0.2213; neighbours 1 O at 1.45 Å, 1 Sn at 2.10 Å, 1 Ca at 2.38 Å
O ×1 at 0.3406 0.1637 0.0220; neighbours 1 O at 1.48 Å, 1 Sn at 2.01 Å, 1 Ca at 2.43 Å
O ×1 at 0.6614 0.1831 0.0817; neighbours 1 Sn at 2.07 Å, 1 Ca at 2.35 Å
O ×1 at 0.1837 0.5376 0.9954; neighbours 3 Sn at 2.01–2.08 Å
O ×1 at 0.9526 0.8649 0.9281; neighbours 1 O at 1.50 Å, 1 Sn at 2.10 Å, 2 Ca at 2.40–2.48 Å
O ×1 at 0.3824 0.9445 0.7066; neighbours 1 O at 1.57 Å, 1 Sn at 2.13 Å, 2 Ca at 2.34–2.36 Å
O ×1 at 0.2687 0.0213 0.3038; neighbours 1 O at 1.33 Å, 1 Sn at 2.23 Å, 1 Ca at 2.53 Å
O ×1 at 0.7104 0.1405 0.5759; neighbours 1 O at 1.35 Å, 2 Ca at 2.36–2.41 Å
O ×1 at 0.9320 0.8175 0.3050; neighbours 2 O at 1.40–1.45 Å, 1 Sn at 2.84 Å
Volume 119.3 Å³ per formula unit, formation energy -1.241 eV/atom

MgC2PO8
Space group P2_1/c (No. 14), 48 atoms in the conventional cell
Cell: a = 7.302 Å, b = 13.137 Å, c = 8.569 Å, β = 117.09 °
Mg ×4 at 0.7911 0.5753 0.9636; neighbours 6 O at 1.95–2.20 Å
P ×4 at 0.7000 0.7710 0.1392; neighbours 3 O at 1.46–1.49 Å, 1 C at 2.12 Å
C ×4 at 0.9775 0.6978 0.6249; neighbours 1 O at 1.12 Å, 1 P at 2.12 Å
C ×4 at 0.3637 0.4958 0.6698; neighbours 2 O at 1.15–1.17 Å
O ×4 at 0.5479 0.8328 0.9981; neighbours 1 P at 1.46 Å
O ×4 at 0.7811 0.6945 0.8247; neighbours 1 P at 1.49 Å, 1 Mg at 1.95 Å
O ×4 at 0.7181 0.6592 0.1189; neighbours 1 P at 1.49 Å, 1 Mg at 1.98 Å
O ×4 at 0.1311 0.6982 0.6252; neighbours 1 C at 1.12 Å
O ×4 at 0.5183 0.5035 0.7980; neighbours 1 C at 1.17 Å, 1 Mg at 2.07 Å
O ×4 at 0.2087 0.4901 0.5464; neighbours 1 C at 1.15 Å
O ×4 at 0.9035 0.4593 0.1469; neighbours 1 O at 1.35 Å, 1 Mg at 2.07 Å
O ×4 at 0.0627 0.5176 0.1615; neighbours 1 O at 1.35 Å, 2 Mg at 2.08–2.20 Å
Volume 183.0 Å³ per formula unit, formation energy -1.484 eV/atom